# Polymorphs of Li2TiV3O8 (calculated, ±7 meV/atom)

1) P2_12_12_1, 142.0 Å³ per formula unit, energy above the lowest 0 meV/atom; a = 8.163 Å, b = 8.340 Å, c = 8.345 Å
   Li: 4 O at 1.95–1.98 Å
   Ti: 6 O at 1.92–2.01 Å, 1 V at 2.89 Å
   V: 6 O at 1.81–2.06 Å, 1 to 2 V at 2.84 Å, 0 to 1 Ti at 2.89 Å
   O: 1 Li at 1.95–1.98 Å, 2 to 3 V at 1.81–2.06 Å, 0 to 1 Ti at 1.92–2.01 Å

2) Cc, 137.0 Å³ per formula unit, energy above the lowest 8 meV/atom; a = 5.750 Å, b = 10.102 Å, c = 9.430 Å, β = 90.2 °
   Li: 4 O at 1.76–1.96 Å
   Ti: 6 O at 1.87–2.08 Å
   V: 6 O at 1.86–2.10 Å, 2 V at 2.72–2.81 Å
   O: 0 to 1 Ti at 1.87–2.08 Å, 1 Li at 1.76–1.96 Å, 2 to 3 V at 1.86–2.10 Å

3) P1, 143.7 Å³ per formula unit, energy above the lowest 78 meV/atom; a = 5.835 Å, b = 5.856 Å, c = 5.857 Å, α = 119.1 °, β = 90.5 °, γ = 119.6 °
   Li: 6 O at 2.06–2.28 Å
   Ti: 6 O at 1.84–2.13 Å, 1 V at 2.85 Å
   V: 6 O at 1.76–2.09 Å, 0 to 1 V at 2.83 Å, 0 to 1 Ti at 2.85 Å
   O: 2 to 3 V at 1.76–2.09 Å, 1 to 2 Li at 2.06–2.28 Å, 0 to 1 Ti at 1.84–2.13 Å

4) P-1, 142.1 Å³ per formula unit, energy above the lowest 1 meV/atom; a = 5.878 Å, b = 5.900 Å, c = 8.194 Å, α = 90.0 °, β = 90.8 °, γ = 90.2 °
   Li: 4 O at 1.93–1.99 Å
   Ti: 6 O at 1.92–1.99 Å
   V: 6 O at 1.83–2.04 Å, 0 to 2 V at 2.86–2.87 Å
   O: 2 to 3 V at 1.83–2.04 Å, 1 Li at 1.93–1.99 Å, 0 to 1 Ti at 1.92–1.99 Å